Crystal structures (computed, from a machine-learned potential, ±0.03 eV per atom)

Y2Ti3O9
Space group Pna2_1 (No. 33), 56 atoms in the conventional cell
Cell: a = 16.295 Å, b = 5.240 Å, c = 7.606 Å
Y ×4 at 0.9834 0.9879 0.2515; neighbours 10 O at 2.27–3.05 Å
Y ×4 at 0.3131 0.9840 0.2487; neighbours 9 O at 2.23–3.11 Å
Ti ×4 at 0.8327 0.0066 0.5038; neighbours 6 O at 1.86–2.04 Å
Ti ×4 at 0.1645 0.9963 0.4890; neighbours 6 O at 1.86–2.06 Å
Ti ×4 at 0.4975 0.9961 0.5124; neighbours 6 O at 1.84–2.08 Å
O ×4 at 0.7589 0.2726 0.5340; neighbours 2 Ti at 1.86–1.99 Å, 2 Y at 2.42–2.67 Å
O ×4 at 0.0959 0.2913 0.5661; neighbours 2 Ti at 1.99 Å, 2 Y at 2.27–2.41 Å
O ×4 at 0.4384 0.3164 0.5291; neighbours 2 Ti at 1.94–1.97 Å, 2 Y at 2.30–2.46 Å
O ×4 at 0.7416 0.7722 0.4662; neighbours 2 Ti at 1.89–1.95 Å, 2 Y at 2.43–2.65 Å
O ×4 at 0.0618 0.8137 0.4704; neighbours 2 Ti at 1.93–1.96 Å, 2 Y at 2.29–2.49 Å
O ×4 at 0.4042 0.7950 0.4314; neighbours 2 Ti at 1.95–2.04 Å, 2 Y at 2.26–2.40 Å
O ×4 at 0.8307 0.9356 0.7499; neighbours 2 Ti at 1.86–1.91 Å, 2 Y at 2.38–3.05 Å
O ×4 at 0.1545 0.8983 0.7507; neighbours 2 Ti at 2.00–2.06 Å, 3 Y at 2.23–3.11 Å
O ×4 at 0.4908 0.9131 0.7468; neighbours 2 Ti at 1.84–2.08 Å, 2 Y at 2.27–3.04 Å
Volume 162.3 Å³ per formula unit, formation energy -49.63 eV per formula unit

YTi3O6
Space group P-1 (No. 2), 40 atoms in the conventional cell
Cell: a = 5.591 Å, b = 6.229 Å, c = 15.577 Å, α = 81.23 °, β = 85.27 °, γ = 65.32 °
Y ×2 at 0.4941 0.4853 0.1440; neighbours 6 O at 2.21–2.38 Å
Y ×2 at 0.8567 0.8233 0.4664; neighbours 8 O at 2.26–2.44 Å
Ti ×1 at 0.0000 0.0000 0.0000; neighbours 6 O at 2.02–2.05 Å, 2 Ti at 2.80 Å
Ti ×2 at 0.4996 0.2995 0.3406; neighbours 6 O at 1.95–2.31 Å, 1 Ti at 2.55 Å
Ti ×1 at 0.5000 0.0000 0.0000; neighbours 6 O at 2.00–2.13 Å, 2 Ti at 2.80 Å
Ti ×2 at 0.9137 0.3794 0.3255; neighbours 5 O at 1.91–2.08 Å, 1 Ti at 2.55 Å
Ti ×2 at 0.8645 0.8468 0.8325; neighbours 5 O at 1.86–2.17 Å, 1 Ti at 2.88 Å
Ti ×1 at 0.5000 0.5000 0.5000; neighbours 6 O at 1.98–2.13 Å
Ti ×1 at 0.0000 0.5000 0.0000; neighbours 6 O at 2.00–2.11 Å
Ti ×2 at 0.3577 0.8600 0.3276; neighbours 4 O at 1.83–1.98 Å, 1 Ti at 2.88 Å
O ×2 at 0.8282 0.7847 0.0637; neighbours 3 Ti at 2.00–2.05 Å
O ×2 at 0.0792 0.0691 0.3995; neighbours 2 Ti at 1.96–1.98 Å, 2 Y at 2.39–2.42 Å
O ×2 at 0.4235 0.4083 0.7309; neighbours 3 Ti at 1.92–2.17 Å, 1 Y at 2.29 Å
O ×2 at 0.7183 0.1241 0.9071; neighbours 3 Ti at 2.05–2.08 Å, 1 Y at 2.26 Å
O ×2 at 0.2306 0.3403 0.2429; neighbours 3 Ti at 2.01–2.14 Å, 1 Y at 2.38 Å
O ×2 at 0.4686 0.8034 0.5349; neighbours 2 Ti at 1.95–1.98 Å, 2 Y at 2.27–2.38 Å
O ×2 at 0.8435 0.2822 0.0671; neighbours 3 Ti at 2.02–2.17 Å, 1 Y at 2.21 Å
O ×2 at 0.2545 0.6097 0.3901; neighbours 3 Ti at 1.98–2.13 Å, 1 Y at 2.39 Å
O ×2 at 0.3807 0.0466 0.6578; neighbours 2 Ti at 1.83–1.97 Å, 1 Y at 2.28 Å
O ×2 at 0.3340 0.2867 0.0756; neighbours 3 Ti at 2.03–2.13 Å, 1 Y at 2.23 Å
O ×2 at 0.8255 0.4920 0.4362; neighbours 2 Ti at 1.91–1.99 Å, 2 Y at 2.26–2.44 Å
O ×2 at 0.1678 0.7963 0.7638; neighbours 3 Ti at 1.86–2.31 Å, 1 Y at 2.37 Å
Volume 121.8 Å³ per formula unit, formation energy -31.61 eV per formula unit

---

Crystal structure (±0.03 eV/atom)

### YTi2O4
Space group Fd-3m (No. 227), 56 atoms in the conventional cell, origin choice 2
Cell: a = 8.875 Å
Y ×8 at 0.1250 0.6250 0.6250
Ti ×16 at 0.7500 0.7500 0.5000
O ×32 at 0.9872 0.7628 0.4872
Volume 87.4 Å³ per formula unit, formation energy -3.108 eV/atom
Same arrangement of atoms: HgCr2S4, MgFe2O4, HgAl2S4, HgCr2Se4